## Relaxed crystal structure (calculated, machine-learned potential, ±3 kJ/mol per atom)

SrNdMnSnO6
Space group P1 (No. 1), 10 atoms in the conventional cell
Cell: a = 5.483 Å, b = 5.538 Å, c = 5.589 Å, α = 118.24 °, β = 119.11 °, γ = 90.14 °
Sr ×1 at 0.7488 0.2365 0.4927; neighbours 12 O at 2.42–3.20 Å
Nd ×1 at 0.2639 0.7731 0.5075; neighbours 12 O at 2.30–3.31 Å
Mn ×1 at 0.9990 0.9949 0.9951; neighbours 6 O at 1.91–2.26 Å
Sn ×1 at 0.5009 0.5005 0.0004; neighbours 6 O at 2.01–2.07 Å
O ×1 at 0.8223 0.7996 0.1082; neighbours 1 Mn at 1.94 Å, 1 Sn at 2.05 Å, 2 Nd at 2.43–3.19 Å, 2 Sr at 2.56–3.20 Å
O ×1 at 0.1981 0.1773 0.8904; neighbours 1 Mn at 1.93 Å, 1 Sn at 2.07 Å, 2 Nd at 2.44–3.31 Å, 2 Sr at 2.55–3.10 Å
O ×1 at 0.7006 0.1852 0.9066; neighbours 1 Mn at 1.94 Å, 1 Sn at 2.06 Å, 2 Nd at 2.42–3.31 Å, 2 Sr at 2.59–3.03 Å
O ×1 at 0.2856 0.8012 0.0950; neighbours 1 Mn at 1.91 Å, 1 Sn at 2.06 Å, 2 Nd at 2.44–3.16 Å, 2 Sr at 2.57–3.18 Å
O ×1 at 0.7176 0.6669 0.4809; neighbours 1 Sn at 2.01 Å, 1 Mn at 2.16 Å, 2 Sr at 2.42–3.13 Å, 2 Nd at 2.62–2.97 Å
O ×1 at 0.2633 0.3648 0.5231; neighbours 1 Sn at 2.02 Å, 1 Mn at 2.26 Å, 2 Nd at 2.30–3.24 Å, 2 Sr at 2.81 Å
Volume 124.5 Å³ per formula unit, formation energy -2658 kJ/mol